## Relaxed crystal structure (computed, ±0.03 eV per atom)

Li2Ni3FeO8
Space group C2/m (No. 12), 28 atoms in the conventional cell
Cell: a = 9.961 Å, b = 5.579 Å, c = 5.750 Å, β = 124.24 °
Li ×4; neighbours 6 O at 2.05–2.14 Å
Fe ×2; neighbours 6 O at 1.86 Å
Ni ×4; neighbours 6 O at 1.90–2.09 Å
Ni ×2; neighbours 6 O at 1.87 Å
O ×4; neighbours 3 Ni at 1.87–1.90 Å, 2 Li at 2.14 Å
O ×8; neighbours 1 Fe at 1.86 Å, 2 Ni at 1.87–2.09 Å, 1 Li at 2.05 Å
O ×4; neighbours 1 Fe at 1.87 Å, 2 Ni at 1.91 Å, 2 Li at 2.12 Å
Volume 132.1 Å³ per formula unit, formation energy -18.66 eV per formula unit